## RYIr2, R = Nd, Pm, Sm, Gd and Ho, space group Fm-3m (No. 225) (computed, from a machine-learned potential, ±0.05 eV/atom)

- NdYIr2: a 6.889 Å, R–Ir distance 2.98 Å, formation energy -0.652 eV/atom
- PmYIr2: a 6.871 Å, R–Ir distance 2.98 Å, formation energy -0.672 eV/atom
- SmYIr2: a 6.853 Å, R–Ir distance 2.97 Å, formation energy -0.688 eV/atom
- GdYIr2: a 6.832 Å, R–Ir distance 2.96 Å, formation energy -0.706 eV/atom
- HoYIr2: a 6.777 Å, R–Ir distance 2.93 Å, formation energy -0.792 eV/atom

* * *

## Ge19X4Br4, X = P, As and Sb, space group P-43n (No. 218) (±0.03 eV per atom)

{"compound": "Ge19P4Br4", "a (Å)": "10.376", "volume per formula unit (Å³)": "558.6", "X–Ge distance (Å)": "2.36", "formation energy (eV per formula unit)": "-6.19"}
{"compound": "Ge19As4Br4", "a (Å)": "10.500", "volume per formula unit (Å³)": "578.8", "X–Ge distance (Å)": "2.43", "formation energy (eV per formula unit)": "-5.92"}
{"compound": "Ge19Sb4Br4", "a (Å)": "10.743", "volume per formula unit (Å³)": "619.8", "X–Ge distance (Å)": "2.59", "formation energy (eV per formula unit)": "-4.38"}